# Crystal structures (computed, machine-learned potential, ±1.2 kcal/mol per atom)

Sc2AuCd
Space group Fm-3m (No. 225), 16 atoms in the conventional cell
Cell: a = 6.837 Å
Sc ×8 at 0.7500 0.2500 0.2500
Cd ×4 at 0.0000 0.0000 0.5000
Au ×4 at 0.0000 0.0000 0.0000
Volume 79.9 Å³ per formula unit, formation energy -49 kcal/mol
Same arrangement of atoms: Lu2RuAg, Sc2OsCd, MgIr2In, Hf2IrRh

---

Sc2AuCd
Space group Pmm2 (No. 25), 4 atoms in the conventional cell
Cell: a = 3.466 Å, b = 4.798 Å, c = 4.800 Å
Sc ×1 at 0.5000 0.5000 0.6267
Sc ×1 at 0.5000 0.0000 0.1234
Cd ×1 at 0.0000 0.5000 0.1284
Au ×1 at 0.0000 0.0000 0.6215
Volume 79.8 Å³ per formula unit, formation energy -50 kcal/mol

---

ScAu2Cd
Space group Fm-3m (No. 225), 16 atoms in the conventional cell
Cell: a = 6.631 Å
Sc ×4 at 0.0000 0.0000 0.5000
Cd ×4 at 0.5000 0.0000 0.5000
Au ×8 at 0.7500 0.2500 0.7500
Volume 72.9 Å³ per formula unit, formation energy -55 kcal/mol
Same arrangement of atoms: Ta2MoFe, Ta2ReRu, CoIrGa2, Ti2MoOs

---

# Crystal structures (±5 kJ/mol per atom)

SmAu2Cd
Space group Fm-3m (No. 225), 16 atoms in the conventional cell
Cell: a = 6.934 Å
Sm ×4 at 0.0000 0.0000 0.0000; neighbours 8 Au at 3.00 Å, 6 Cd at 3.47 Å, 12 Sm at 4.90 Å
Cd ×4 at 0.5000 0.5000 0.5000; neighbours 8 Au at 3.00 Å, 6 Sm at 3.47 Å
Au ×8 at 0.2500 0.2500 0.7500; neighbours 4 Cd at 3.00 Å, 4 Sm at 3.00 Å
Volume 83.4 Å³ per formula unit, formation energy -245 kJ/mol

---

AuCdSn
Space group F-43m (No. 216), 12 atoms in the conventional cell
Cell: a = 6.518 Å
Cd ×4 at 0.2500 0.7500 0.2500; neighbours 4 Sn at 2.82 Å, 6 Au at 3.26 Å
Sn ×4 at 0.0000 0.5000 0.0000; neighbours 4 Au at 2.82 Å, 4 Cd at 2.82 Å
Au ×4 at 0.7500 0.7500 0.2500; neighbours 4 Sn at 2.82 Å, 6 Cd at 3.26 Å
Volume 69.2 Å³ per formula unit, formation energy 27 kJ/mol

---

SrAu2Cd
Space group R-3m (No. 166), 12 atoms in the conventional cell
Cell: a = 4.718 Å, c = 15.091 Å
Sr ×3 at 0.6667 0.3333 0.8333; neighbours 8 Au at 3.16–3.31 Å, 6 Cd at 3.71 Å, 6 Sr at 4.72 Å
Cd ×3 at 0.0000 0.0000 0.0000; neighbours 6 Au at 2.80 Å, 6 Sr at 3.71 Å
Au ×6 at 0.6667 0.3333 0.0424; neighbours 3 Cd at 2.80 Å, 3 Au at 3.01 Å, 4 Sr at 3.16–3.31 Å
Volume 97.0 Å³ per formula unit, formation energy -184 kJ/mol